# Polymorphs of TmFe4Ge2 (calculated, ±5 kJ/mol)

A) Pnnm, 101.9 Å³ per formula unit, relative energy 0.0 kJ/mol; a = 6.656 Å, b = 7.588 Å, c = 4.034 Å
   Tm (0.500, 0.000, 0.000): 6 Ge at 2.93–2.95 Å, 14 Fe at 3.02–3.94 Å, 2 Tm at 4.03 Å
   Fe (0.858, 0.878, 0.500): 4 Ge at 2.46–2.70 Å, 6 Fe at 2.46–2.93 Å, 3 Tm at 3.02–3.25 Å
   Fe (0.566, 0.650, 0.500): 3 Ge at 2.40 Å, 6 Fe at 2.44–2.93 Å, 4 Tm at 3.10–3.94 Å
   Ge (0.256, 0.814, 0.500): 7 Fe at 2.40–2.70 Å, 3 Tm at 2.93–2.95 Å
B) P4_2/mnm, 100.7 Å³ per formula unit, relative energy 13.8 kJ/mol; a = 7.233 Å, c = 3.850 Å
   Tm (0.000, 0.000, 0.000): 6 Ge at 2.92 Å, 12 Fe at 3.14–3.27 Å, 2 Tm at 3.85 Å
   Fe (0.646, 0.092, 0.500): 4 Ge at 2.43–3.25 Å, 6 Fe at 2.50–2.68 Å, 3 Tm at 3.14–3.27 Å
   Ge (0.215, 0.215, 0.500): 8 Fe at 2.43–3.25 Å, 3 Tm at 2.92 Å

# Crystal structures (±5 kJ/mol per atom)

### Tm4CuGe8
Space group Pmm2 (No. 25), 13 atoms in the conventional cell
Cell: a = 3.883 Å, b = 3.988 Å, c = 16.195 Å
Tm ×1 at 0.0000 0.0000 0.0970; neighbours 10 Ge at 2.92–3.22 Å, 1 Cu at 3.70 Å, 6 Tm at 3.84–3.99 Å
Tm ×1 at 0.0000 0.5000 0.6113; neighbours 10 Ge at 2.88–3.06 Å, 6 Tm at 3.88–3.99 Å
Tm ×1 at 0.5000 0.5000 0.3988; neighbours 10 Ge at 3.00–3.36 Å, 4 Cu at 3.03 Å, 6 Tm at 3.88–3.99 Å
Tm ×1 at 0.5000 0.0000 0.8922; neighbours 10 Ge at 2.89–3.14 Å, 6 Tm at 3.84–3.99 Å
Cu ×1 at 0.0000 0.0000 0.3252; neighbours 5 Ge at 2.32–2.46 Å, 5 Tm at 3.03–3.70 Å
Ge ×1 at 0.0000 0.0000 0.4682; neighbours 1 Cu at 2.32 Å, 2 Ge at 2.51 Å, 6 Tm at 3.00–3.06 Å
Ge ×1 at 0.0000 0.5000 0.9407; neighbours 2 Ge at 2.54 Å, 6 Tm at 2.89–3.22 Å
Ge ×1 at 0.5000 0.5000 0.0422; neighbours 2 Ge at 2.54 Å, 6 Tm at 2.92–3.14 Å
Ge ×1 at 0.5000 0.0000 0.5660; neighbours 2 Ge at 2.51 Å, 6 Tm at 2.88–3.36 Å
Ge ×1 at 0.0000 0.5000 0.2366; neighbours 2 Cu at 2.46 Å, 4 Ge at 2.78 Å, 4 Tm at 3.01–3.27 Å
Ge ×1 at 0.0000 0.0000 0.7484; neighbours 4 Ge at 2.79 Å, 4 Tm at 2.98–3.03 Å
Ge ×1 at 0.5000 0.0000 0.2359; neighbours 2 Cu at 2.42 Å, 4 Ge at 2.78 Å, 4 Tm at 2.97–3.31 Å
Ge ×1 at 0.5000 0.5000 0.7554; neighbours 4 Ge at 2.79 Å, 4 Tm at 2.98–3.04 Å
Volume 250.8 Å³ per formula unit, formation energy -800 kJ/mol

---

### Ni3Sn4
Space group C2/m (No. 12), 14 atoms in the conventional cell
Cell: a = 12.058 Å, b = 4.062 Å, c = 5.188 Å, β = 105.32 °
Ni ×2 at 0.0000 0.0000 0.5000; neighbours 6 Sn at 2.52–2.60 Å, 2 Ni at 2.71 Å
Ni ×4 at 0.7142 0.5000 0.8363; neighbours 7 Sn at 2.64–2.75 Å, 3 Ni at 2.64–2.71 Å
Sn ×4 at 0.9292 0.5000 0.1876; neighbours 5 Ni at 2.60–2.75 Å, 5 Sn at 2.91–3.33 Å
Sn ×4 at 0.6721 0.5000 0.3111; neighbours 5 Ni at 2.52–2.67 Å, 5 Sn at 3.09–3.33 Å
Volume 122.5 Å³ per formula unit, formation energy -196 kJ/mol

---

### Dy4Al2O9
Space group P2_1/c (No. 14), 60 atoms in the conventional cell
Cell: a = 7.389 Å, b = 10.461 Å, c = 11.104 Å, β = 108.65 °
Dy ×4 at 0.5238 0.5943 0.3067; neighbours 6 O at 2.21–2.36 Å
Dy ×4 at 0.0242 0.6089 0.2855; neighbours 7 O at 2.24–2.50 Å
Dy ×4 at 0.1618 0.3730 0.0630; neighbours 8 O at 2.26–3.18 Å
Dy ×4 at 0.3372 0.8790 0.4152; neighbours 7 O at 2.25–2.86 Å
Al ×4 at 0.1540 0.8213 0.1146; neighbours 4 O at 1.74 Å
Al ×4 at 0.7175 0.8191 0.1276; neighbours 4 O at 1.73–1.76 Å
O ×4 at 0.5741 0.7350 0.4800; neighbours 1 Al at 1.74 Å, 3 Dy at 2.25–2.59 Å
O ×4 at 0.1382 0.7306 0.4622; neighbours 1 Al at 1.74 Å, 3 Dy at 2.26–2.61 Å
O ×4 at 0.1971 0.9800 0.1633; neighbours 1 Al at 1.74 Å, 3 Dy at 2.31–2.86 Å
O ×4 at 0.4222 0.5054 0.1064; neighbours 4 Dy at 2.29–2.35 Å
O ×4 at 0.2886 0.7346 0.2477; neighbours 1 Al at 1.75 Å, 3 Dy at 2.21–2.50 Å
O ×4 at 0.7310 0.7369 0.2684; neighbours 1 Al at 1.76 Å, 3 Dy at 2.27–2.50 Å
O ×4 at 0.0666 0.2610 0.3840; neighbours 2 Al at 1.75 Å, 2 Dy at 2.35–2.39 Å
O ×4 at 0.2879 0.4814 0.3451; neighbours 1 Al at 1.73 Å, 3 Dy at 2.26–3.18 Å
O ×4 at 0.0643 0.9923 0.3927; neighbours 4 Dy at 2.24–2.28 Å
Volume 203.3 Å³ per formula unit, formation energy -5441 kJ/mol

---

### LiBa2Cu3TmO7
Space group Cm (No. 8), 28 atoms in the conventional cell
Cell: a = 24.796 Å, b = 3.769 Å, c = 3.927 Å, β = 98.53 °
Ba ×2 at 0.0480 0.5000 0.5973; neighbours 9 O at 2.66–3.61 Å
Ba ×2 at 0.7106 0.0000 0.7486; neighbours 10 O at 2.73–3.11 Å
Li ×2 at 0.9682 0.0000 0.0203; neighbours 5 O at 1.87–2.34 Å
Tm ×2 at 0.8576 0.0000 0.8865; neighbours 8 O at 2.28–2.55 Å
Cu ×2 at 0.7930 0.5000 0.3258; neighbours 5 O at 1.92–2.25 Å
Cu ×2 at 0.9213 0.5000 0.4511; neighbours 4 O at 1.89–1.96 Å
Cu ×2 at 0.6243 0.5000 0.1677; neighbours 4 O at 1.88–1.96 Å
O ×2 at 0.9237 0.0000 0.4513; neighbours 2 Cu at 1.89 Å, 2 Li at 2.15–2.34 Å, 2 Tm at 2.54–2.55 Å, 2 Ba at 3.59 Å
O ×2 at 0.7012 0.5000 0.2398; neighbours 2 Cu at 1.88–2.25 Å, 4 Ba at 2.73 Å
O ×2 at 0.8087 0.0000 0.3407; neighbours 2 Cu at 1.92 Å, 2 Tm at 2.30 Å, 2 Ba at 3.10 Å
O ×2 at 0.9215 0.5000 0.9511; neighbours 2 Cu at 1.96 Å, 2 Li at 2.21 Å, 2 Tm at 2.45 Å, 1 Ba at 3.61 Å
O ×2 at 0.8053 0.5000 0.8373; neighbours 2 Cu at 1.99 Å, 2 Tm at 2.28 Å, 2 Ba at 2.99 Å
O ×2 at 0.0445 0.0000 0.0926; neighbours 1 Li at 1.87 Å, 1 Cu at 1.96 Å, 4 Ba at 2.72 Å
O ×2 at 0.6243 0.5000 0.6677; neighbours 2 Cu at 1.96 Å, 4 Ba at 2.66–2.83 Å
Volume 181.4 Å³ per formula unit, formation energy -2830 kJ/mol

---

### KCa4H16Si8O28F
Space group P1 (No. 1), 116 atoms in the conventional cell
Cell: a = 9.487 Å, b = 10.824 Å, c = 11.920 Å, α = 93.53 °, β = 90.67 °, γ = 91.47 °
K: neighbours 8 to 9 O at 2.57–3.37 Å, 1 to 2 H at 2.64–2.90 Å
Ca: neighbours 0 to 1 F at 2.15–2.35 Å, 5 to 8 O at 2.16–3.15 Å, 0 to 4 H at 2.40–2.57 Å
Si: neighbours 4 O at 1.55–1.87 Å, 0 to 1 F at 1.65 Å
H: neighbours 0 to 1 O at 0.97–1.02 Å, 0 to 1 H at 0.74 Å, 0 to 1 K at 2.64–2.90 Å, 0 to 1 Ca at 2.40–2.57 Å
O: neighbours 0 to 2 Si at 1.55–1.87 Å, 0 to 2 Ca at 2.16–3.15 Å, 0 to 1 K at 2.57–3.37 Å, 0 to 1 H at 0.97–1.02 Å, 0 to 1 O at 1.44–1.51 Å
F: neighbours 0 to 1 Si at 1.65 Å, 1 to 2 Ca at 2.15–2.35 Å
Volume 610.6 Å³ per formula unit, formation energy -11303 kJ/mol

---

### CuEu2S3
Space group Pnma (No. 62), 24 atoms in the conventional cell
Cell: a = 10.346 Å, b = 3.939 Å, c = 12.713 Å
Eu ×4 at 0.2844 0.7500 0.0011; neighbours 7 S at 2.96–3.10 Å
Eu ×4 at 0.5179 0.7500 0.7359; neighbours 6 S at 2.74–2.79 Å
Cu ×4 at 0.7321 0.7500 0.2237; neighbours 4 S at 2.33–2.38 Å
S ×4 at 0.5477 0.7500 0.1178; neighbours 1 Cu at 2.33 Å, 5 Eu at 2.79–3.10 Å
S ×4 at 0.9003 0.7500 0.1019; neighbours 1 Cu at 2.33 Å, 4 Eu at 2.74–3.04 Å
S ×4 at 0.7615 0.7500 0.8287; neighbours 2 Cu at 2.38 Å, 4 Eu at 2.78–2.96 Å
Volume 129.5 Å³ per formula unit, formation energy -1047 kJ/mol